Relaxed crystal structures (calculated, machine-learned potential, ±1.5 kcal/mol per atom)

MgCu2FeSnS4
Space group Cm (No. 8), 18 atoms in the conventional cell
Cell: a = 8.079 Å, b = 7.665 Å, c = 6.490 Å, β = 109.25 °
Mg ×2 at 0.4756 0.5000 0.4578; neighbours 4 S at 2.41–2.52 Å
Fe ×2 at 0.1275 0.5000 0.9520; neighbours 3 S at 2.27–2.40 Å
Cu ×4 at 0.2391 0.2475 0.5189; neighbours 4 S at 2.31–2.47 Å
Sn ×2 at 0.4658 0.5000 0.9611; neighbours 3 S at 2.46–2.54 Å
S ×2 at 0.7127 0.5000 0.3062; neighbours 2 Cu at 2.31 Å, 1 Mg at 2.43 Å, 1 Sn at 2.46 Å
S ×4 at 0.0395 0.7591 0.7370; neighbours 2 Cu at 2.37–2.47 Å, 1 Fe at 2.40 Å, 1 Mg at 2.52 Å, 1 Sn at 2.54 Å
S ×2 at 0.1599 0.5000 0.3128; neighbours 1 Fe at 2.27 Å, 2 Cu at 2.32 Å, 1 Mg at 2.41 Å
Volume 189.7 Å³ per formula unit, formation energy -110 kcal/mol

---

Na2Al6Ta2Si3S9O48
Space group P1 (No. 1), 210 atoms in the conventional cell
Cell: a = 8.326 Å, b = 14.407 Å, c = 21.474 Å, α = 90.09 °, β = 90.08 °, γ = 90.09 °
Na: neighbours 6 to 7 O at 2.21–3.04 Å
Ta: neighbours 6 O at 1.79–2.16 Å
Al: neighbours 6 O at 1.71–2.27 Å
Si: neighbours 4 O at 1.56–1.72 Å
S: neighbours 4 O at 1.43–1.53 Å
O: neighbours 0 to 1 S at 1.43–1.53 Å, 0 to 1 Al at 1.71–2.27 Å, 0 to 1 Ta at 1.79–2.16 Å, 0 to 1 Si at 1.56–1.72 Å, 0 to 1 Na at 2.21–3.04 Å
Volume 858.7 Å³ per formula unit, formation energy -3771 kcal/mol

---

MgTb2S4
Space group P-1 (No. 2), 28 atoms in the conventional cell
Cell: a = 7.312 Å, b = 8.747 Å, c = 11.590 Å, α = 100.11 °, β = 96.61 °, γ = 91.88 °
Tb ×2 at 0.8613 0.2935 0.6531; neighbours 5 S at 2.57–2.87 Å
Tb ×2 at 0.7505 0.1257 0.9958; neighbours 6 S at 2.74–2.85 Å
Tb ×2 at 0.6292 0.4454 0.3347; neighbours 5 S at 2.56–3.02 Å
Tb ×2 at 0.6403 0.9757 0.3552; neighbours 5 S at 2.56–2.86 Å
Mg ×2 at 0.8638 0.7930 0.6890; neighbours 4 S at 2.37–2.48 Å
Mg ×2 at 0.7570 0.5973 0.9897; neighbours 5 S at 2.57–2.76 Å
S ×2 at 0.8972 0.3542 0.8827; neighbours 2 Mg at 2.57–2.76 Å, 2 Tb at 2.60–2.82 Å
S ×2 at 0.8849 0.8354 0.8977; neighbours 2 Mg at 2.37–2.69 Å, 2 Tb at 2.79–2.85 Å
S ×2 at 0.8489 0.2344 0.4003; neighbours 1 Mg at 2.45 Å, 3 Tb at 2.63–2.87 Å
S ×2 at 0.7899 0.7151 0.3576; neighbours 3 Tb at 2.56 Å
S ×2 at 0.7087 0.0045 0.6065; neighbours 1 Mg at 2.48 Å, 3 Tb at 2.65–2.86 Å
S ×2 at 0.7019 0.5439 0.5993; neighbours 1 Mg at 2.45 Å, 3 Tb at 2.62–3.02 Å
S ×2 at 0.5923 0.9422 0.1296; neighbours 3 Tb at 2.56–2.74 Å
S ×2 at 0.5915 0.3966 0.1041; neighbours 2 Tb at 2.61–2.83 Å, 2 Mg at 2.66–2.71 Å
Volume 181.0 Å³ per formula unit, formation energy -317 kcal/mol

---

K2LiS2O4F2
Space group P1 (No. 1), 11 atoms in the conventional cell
Cell: a = 4.607 Å, b = 5.690 Å, c = 8.305 Å, α = 75.54 °, β = 75.77 °, γ = 88.46 °
K ×1 at 0.9056 0.8412 0.2698; neighbours 3 F at 2.48–3.23 Å, 5 O at 2.77–2.99 Å
K ×1 at 0.2319 0.0758 0.6619; neighbours 1 F at 2.48 Å, 6 O at 2.77–3.48 Å
Li ×1 at 0.0787 0.5424 0.9491; neighbours 2 F at 1.71–1.90 Å, 1 O at 1.90 Å
S ×1 at 0.7118 0.5446 0.7139; neighbours 2 O at 1.50 Å
S ×1 at 0.4372 0.3565 0.2155; neighbours 2 O at 1.46 Å, 1 F at 1.82 Å
O ×1 at 0.3859 0.4626 0.7741; neighbours 1 S at 1.51 Å, 1 Li at 1.90 Å, 2 K at 2.77–3.48 Å
O ×1 at 0.3744 0.1016 0.3062; neighbours 1 S at 1.46 Å, 3 K at 2.77–2.83 Å
O ×1 at 0.4049 0.5129 0.3329; neighbours 1 S at 1.46 Å, 3 K at 2.87–3.15 Å
O ×1 at 0.7538 0.8082 0.6193; neighbours 1 S at 1.50 Å, 3 K at 2.77–2.85 Å
F ×1 at 0.8435 0.3444 0.1572; neighbours 1 S at 1.82 Å, 1 Li at 1.90 Å, 2 K at 2.81–3.23 Å
F ×1 at 0.0529 0.8369 0.9631; neighbours 1 Li at 1.71 Å, 2 K at 2.48 Å
Volume 204.2 Å³ per formula unit, formation energy -492 kcal/mol

---

TlMnF4
Space group C2/c (No. 15), 24 atoms in the conventional cell
Cell: a = 13.354 Å, b = 5.345 Å, c = 5.361 Å, β = 112.19 °
Mn ×4 at 0.7500 0.2500 0.0000; neighbours 6 F at 1.83–2.13 Å
Tl ×4 at 0.0000 0.7706 0.2500; neighbours 6 F at 2.63–2.98 Å
F ×8 at 0.8899 0.3524 0.0930; neighbours 1 Mn at 1.83 Å, 2 Tl at 2.63–2.83 Å
F ×8 at 0.7915 0.9286 0.8227; neighbours 2 Mn at 1.87–2.13 Å, 1 Tl at 2.98 Å
Volume 88.6 Å³ per formula unit, formation energy -343 kcal/mol

---

ThFe5
Space group P6/mmm (No. 191), 6 atoms in the conventional cell
Cell: a = 5.103 Å, c = 4.023 Å
Th ×1 at 0.0000 0.0000 0.0000; neighbours 18 Fe at 2.95–3.25 Å, 8 Th at 4.02–5.10 Å
Fe ×3 at 0.5000 0.0000 0.5000; neighbours 8 Fe at 2.49–2.55 Å, 4 Th at 3.25 Å
Fe ×2 at 0.6667 0.3333 0.0000; neighbours 9 Fe at 2.49–2.95 Å, 3 Th at 2.95 Å
Volume 90.7 Å³ per formula unit, formation energy -4 kcal/mol
Same arrangement of atoms: ThCo5, NdCo5, LaCo5, CeCo5

---

ErIn2Sn
Space group P4/mmm (No. 123), 4 atoms in the conventional cell
Cell: a = 4.478 Å, c = 4.747 Å
Er ×1 at 0.5000 0.5000 0.0000; neighbours 4 Sn at 3.17 Å, 8 In at 3.26 Å, 4 Er at 4.48 Å
In ×2 at 0.0000 0.5000 0.5000; neighbours 4 In at 3.17 Å, 4 Er at 3.26 Å, 4 Sn at 3.26 Å
Sn ×1 at 0.0000 0.0000 0.0000; neighbours 4 Er at 3.17 Å, 8 In at 3.26 Å
Volume 95.2 Å³ per formula unit, formation energy -49 kcal/mol

---

CuH44C12N8Cl2O10
Space group P-1 (No. 2), 77 atoms in the conventional cell
Cell: a = 9.095 Å, b = 9.208 Å, c = 9.379 Å, α = 62.33 °, β = 71.64 °, γ = 79.56 °
Cu ×1 at 0.5000 0.0000 0.0000; neighbours 6 O at 1.97–2.33 Å
H ×2 at 0.5983 0.2275 0.0343; neighbours 1 O at 0.99 Å
H ×2 at 0.6749 0.2489 0.8502; neighbours 1 O at 0.98 Å
H ×2 at 0.3704 0.9444 0.3133; neighbours 1 O at 0.98 Å
H ×2 at 0.2961 0.1096 0.1959; neighbours 1 O at 0.99 Å
H ×2 at 0.7219 0.8204 0.2326; neighbours 1 O at 0.97 Å
H ×2 at 0.6416 0.7090 0.2016; neighbours 1 O at 0.98 Å
H ×2 at 0.8036 0.7224 0.6898; neighbours 1 O at 0.97 Å
H ×2 at 0.9064 0.7137 0.7970; neighbours 1 O at 0.98 Å
H ×2 at 0.8281 0.4776 0.6184; neighbours 1 O at 0.97 Å
H ×2 at 0.9329 0.3190 0.6586; neighbours 1 O at 0.97 Å
H ×2 at 0.6489 0.3762 0.5237; neighbours 1 C at 1.09 Å
H ×2 at 0.4768 0.3566 0.4817; neighbours 1 C at 1.09 Å
H ×2 at 0.6375 0.0305 0.3590; neighbours 1 C at 1.09 Å
H ×2 at 0.4705 0.1609 0.3873; neighbours 1 C at 1.09 Å
H ×2 at 0.8599 0.3554 0.9946; neighbours 1 C at 1.09 Å
H ×2 at 0.8610 0.1425 0.1344; neighbours 1 C at 1.09 Å
H ×2 at 0.8718 0.4895 0.2986; neighbours 1 C at 1.09 Å
H ×2 at 0.8660 0.5542 0.0894; neighbours 1 C at 1.09 Å
H ×2 at 0.4702 0.4435 0.2026; neighbours 1 C at 1.09 Å
H ×2 at 0.6372 0.5288 0.0342; neighbours 1 C at 1.09 Å
H ×2 at 0.8726 0.2034 0.4848; neighbours 1 C at 1.09 Å
H ×2 at 0.8664 0.0556 0.4138; neighbours 1 C at 1.09 Å
C ×2 at 0.6032 0.3515 0.4431; neighbours 2 H at 1.09 Å, 2 N at 1.47 Å
C ×2 at 0.5968 0.1528 0.3493; neighbours 2 H at 1.09 Å, 2 N at 1.47 Å
C ×2 at 0.8206 0.2652 0.1240; neighbours 2 H at 1.09 Å, 2 N at 1.47 Å
C ×2 at 0.8264 0.4634 0.2185; neighbours 2 H at 1.09 Å, 2 N at 1.47 Å
C ×2 at 0.5966 0.4382 0.1629; neighbours 2 H at 1.09 Å, 2 N at 1.47 Å
C ×2 at 0.8269 0.1781 0.4045; neighbours 2 H at 1.09 Å, 2 N at 1.47 Å
N ×2 at 0.6563 0.4755 0.2701; neighbours 3 C at 1.47 Å
N ×2 at 0.6564 0.1845 0.4604; neighbours 3 C at 1.47 Å
N ×2 at 0.6500 0.2730 0.1744; neighbours 3 C at 1.47 Å
N ×2 at 0.8847 0.2994 0.2303; neighbours 3 C at 1.47 Å
Cl ×2 at 0.8267 0.7438 0.4454
O ×2 at 0.5831 0.2086 0.9442; neighbours 2 H at 0.98 Å, 1 Cu at 1.97 Å
O ×2 at 0.3509 0.0050 0.2023; neighbours 2 H at 0.98 Å, 1 Cu at 1.97 Å
O ×2 at 0.6652 0.8234 0.1595; neighbours 2 H at 0.97 Å, 1 Cu at 2.33 Å
O ×2 at 0.7974 0.7175 0.7975; neighbours 2 H at 0.97 Å
O ×2 at 0.8277 0.3606 0.6908; neighbours 2 H at 0.97 Å
Volume 659.6 Å³ per formula unit, formation energy -867 kcal/mol

* * *

Crystal structures of MgCu6Fe2SnS8 (±12 kJ/mol)

A) Pmm2, 324.8 Å³ per formula unit, energy above the lowest 29.1 kJ/mol; a = 7.666 Å, b = 7.672 Å, c = 5.523 Å
   Mg: 4 S at 2.37–2.42 Å
   Fe: 4 S at 2.32–2.37 Å
   Cu: 4 S at 2.29–2.51 Å
   Sn: 4 S at 2.37–2.45 Å
   S: 3 Cu at 2.29–2.51 Å, 0 to 1 Sn at 2.37–2.45 Å, 0 to 1 Mg at 2.37–2.42 Å, 0 to 2 Fe at 2.32–2.37 Å
B) P-4m2, 327.6 Å³ per formula unit, energy above the lowest 92.0 kJ/mol; a = 7.569 Å, c = 5.719 Å
   Mg: 4 S at 2.42 Å
   Fe: 4 S at 2.36 Å
   Cu: 4 S at 2.31–2.41 Å
   Sn: 4 S at 2.44 Å
   S: 3 Cu at 2.31–2.41 Å, 0 to 1 Mg at 2.42 Å, 0 to 1 Sn at 2.44 Å, 0 to 2 Fe at 2.36 Å
C) C2, 328.6 Å³ per formula unit, energy above the lowest 0.0 kJ/mol; a = 10.740 Å, b = 11.079 Å, c = 5.523 Å, β = 90.4 °
   Mg: 4 S at 2.38–2.45 Å
   Fe: 4 S at 2.32–2.45 Å
   Cu: 3 to 4 S at 2.25–2.42 Å
   Sn: 4 S at 2.38–2.47 Å
   S: 2 to 3 Cu at 2.25–2.42 Å, 0 to 1 Mg at 2.38–2.45 Å, 0 to 1 Sn at 2.38–2.47 Å, 0 to 2 Fe at 2.32–2.45 Å

* * *

Crystal structures of MgCuSn (±0.5 kcal/mol)

a) F-43m, 63.8 Å³ per formula unit, relative energy 18.3 kcal/mol; a = 6.342 Å
   Mg (0.750, 0.750, 0.750): 4 Sn at 2.75 Å, 6 Cu at 3.17 Å
   Cu (0.250, 0.250, 0.250): 4 Sn at 2.75 Å, 6 Mg at 3.17 Å
   Sn (0.000, 0.000, 0.000): 4 Mg at 2.75 Å, 4 Cu at 2.75 Å
b) F-43m, 58.2 Å³ per formula unit, relative energy 0.0 kcal/mol; a = 6.152 Å
   Mg (0.000, 0.500, 0.000): 4 Cu at 2.66 Å, 6 Sn at 3.08 Å
   Cu (0.750, 0.750, 0.750): 4 Mg at 2.66 Å, 4 Sn at 2.66 Å
   Sn (0.000, 0.000, 0.000): 4 Cu at 2.66 Å, 6 Mg at 3.08 Å

* * *

Crystal structures of MgCu2MnSnS4 (±6 kJ/mol)

a) P1, 193.7 Å³ per formula unit, energy above the lowest 3.8 kJ/mol
   Mg: 4 S at 2.35–2.49 Å
   Mn: 4 S at 2.38–2.53 Å
   Cu: 3 to 4 S at 2.24–2.43 Å
   Sn: 4 S at 2.59–3.19 Å
   S: 1 to 2 Cu at 2.24–2.43 Å, 1 Mg at 2.35–2.49 Å, 1 Mn at 2.38–2.53 Å, 1 Sn at 2.59–3.19 Å

b) P1, 184.6 Å³ per formula unit, energy above the lowest 0.0 kJ/mol
   Mg: 4 S at 2.43–2.52 Å
   Mn: 4 S at 2.39–2.51 Å
   Cu: 3 to 4 S at 2.29–2.46 Å
   Sn: 4 S at 2.60–3.12 Å
   S: 1 to 2 Cu at 2.29–2.46 Å, 1 Mn at 2.39–2.51 Å, 1 Mg at 2.43–2.52 Å, 1 Sn at 2.60–3.12 Å